Crystal structures (computed, from a machine-learned potential, ±1.2 kcal/mol per atom)

CaHfZn
Space group F-43m (No. 216), 12 atoms in the conventional cell
Cell: a = 6.838 Å
Ca ×4; neighbours 4 Hf at 2.96 Å, 6 Zn at 3.42 Å
Hf ×4; neighbours 4 Ca at 2.96 Å, 4 Zn at 2.96 Å
Zn ×4; neighbours 4 Hf at 2.96 Å, 6 Ca at 3.42 Å
Volume 79.9 Å³ per formula unit, formation energy 74 kcal/mol
Same arrangement of atoms: TiFeSn, MnTcOs, WTcNi, LiTiRe

---

Ca3Hg
Space group Pnma (No. 62), 16 atoms in the conventional cell
Cell: a = 8.148 Å, b = 10.030 Å, c = 6.778 Å
Ca ×8; neighbours 3 Hg at 3.15–3.45 Å, 11 Ca at 3.74–4.28 Å
Ca ×4; neighbours 2 Hg at 3.10–3.16 Å, 12 Ca at 3.84–4.40 Å
Hg ×4; neighbours 8 Ca at 3.10–3.45 Å
Volume 138.5 Å³ per formula unit, formation energy -30 kcal/mol

---

Ca3Hg
Space group Pm-3m (No. 221), 4 atoms in the conventional cell
Cell: a = 5.046 Å
Ca ×3; neighbours 4 Hg at 3.57 Å, 8 Ca at 3.57 Å
Hg ×1; neighbours 12 Ca at 3.57 Å
Volume 128.5 Å³ per formula unit, formation energy -16 kcal/mol
Same arrangement of atoms: Rb3Ce, Rb3Re, Mn3Pt, Ga3Ge

---

CaHg2
Space group P6/mmm (No. 191), 3 atoms in the conventional cell
Cell: a = 4.880 Å, c = 3.533 Å
Ca ×1; neighbours 12 Hg at 3.33 Å, 2 Ca at 3.53 Å
Hg ×2; neighbours 3 Hg at 2.82 Å, 6 Ca at 3.33 Å
Volume 72.9 Å³ per formula unit, formation energy -38 kcal/mol
Same arrangement of atoms: EuHg2, ErHg2, YHg2

---

Ca14Hg51
Space group P-6 (No. 174), 65 atoms in the conventional cell
Cell: a = 13.378 Å, c = 9.610 Å
Ca ×3; neighbours 14 Hg at 3.20–3.52 Å, 1 Ca at 4.25 Å
Ca ×3; neighbours 14 Hg at 3.20–3.41 Å, 1 Ca at 4.25 Å
Ca ×3; neighbours 14 Hg at 3.16–3.75 Å
Ca ×3; neighbours 14 Hg at 3.15–3.51 Å
Ca ×2; neighbours 15 Hg at 3.26–3.45 Å, 1 Ca at 3.90 Å
Hg ×6; neighbours 7 Hg at 2.86–3.20 Å, 4 Ca at 3.33–3.39 Å
Hg ×6; neighbours 7 Hg at 2.86–3.20 Å, 4 Ca at 3.31–3.44 Å
Hg ×3; neighbours 8 Hg at 2.81–3.11 Å, 4 Ca at 3.35–3.41 Å
Hg ×3; neighbours 8 Hg at 2.81–3.12 Å, 4 Ca at 3.30–3.45 Å
Hg ×1; neighbours 8 Hg at 3.06–3.11 Å, 3 Ca at 3.27 Å
Hg ×1; neighbours 8 Hg at 3.04–3.10 Å, 3 Ca at 3.40 Å
Hg ×6; neighbours 7 Hg at 2.91–3.26 Å, 4 Ca at 3.21–3.36 Å
Hg ×6; neighbours 6 Hg at 2.93–3.22 Å, 4 Ca at 3.20–3.32 Å
Hg ×6; neighbours 8 Hg at 2.86–3.25 Å, 4 Ca at 3.16–3.51 Å
Hg ×6; neighbours 7 Hg at 2.86–3.26 Å, 4 Ca at 3.23–3.52 Å
Hg ×2; neighbours 7 Hg at 2.98–3.15 Å, 3 Ca at 3.21 Å
Hg ×2; neighbours 7 Hg at 2.99–3.13 Å, 3 Ca at 3.20 Å
Hg ×3; neighbours 6 Hg at 2.89–2.99 Å, 4 Ca at 3.15–3.75 Å
Volume 1489.6 Å³ per formula unit, formation energy -606 kcal/mol

---

Ca2Hg
Space group Pnma (No. 62), 12 atoms in the conventional cell
Cell: a = 7.843 Å, b = 4.821 Å, c = 9.816 Å
Ca ×4; neighbours 5 Hg at 3.29–3.57 Å, 10 Ca at 3.65–4.22 Å
Ca ×4; neighbours 4 Hg at 3.14–3.18 Å, 8 Ca at 3.62–3.97 Å
Hg ×4; neighbours 9 Ca at 3.14–3.57 Å
Volume 92.8 Å³ per formula unit, formation energy -30 kcal/mol


Ca3Hg2
Space group P4/mbm (No. 127), 10 atoms in the conventional cell
Cell: a = 8.422 Å, c = 4.174 Å
Ca ×2 at 0.5000 0.5000 0.0000; neighbours 4 Hg at 3.26 Å, 10 Ca at 3.80–4.17 Å
Ca ×4 at 0.6583 0.1583 0.5000; neighbours 6 Hg at 3.20–3.26 Å, 7 Ca at 3.77–4.17 Å
Hg ×4 at 0.8615 0.3615 0.0000; neighbours 8 Ca at 3.20–3.26 Å, 1 Hg at 3.30 Å
Volume 148.0 Å³ per formula unit, formation energy -58 kcal/mol

CaHoHg2
Space group Fm-3m (No. 225), 16 atoms in the conventional cell
Cell: a = 7.348 Å
Ca ×4 at 0.0000 0.5000 0.0000; neighbours 8 Hg at 3.18 Å, 6 Ho at 3.67 Å
Ho ×4 at 0.0000 0.0000 0.0000; neighbours 8 Hg at 3.18 Å, 6 Ca at 3.67 Å
Hg ×8 at 0.2500 0.7500 0.7500; neighbours 4 Ca at 3.18 Å, 4 Ho at 3.18 Å
Volume 99.2 Å³ per formula unit, formation energy -57 kcal/mol

Ca2HgIn
Space group R3m (No. 160), 12 atoms in the conventional cell
Cell: a = 4.940 Å, c = 16.819 Å
Ca ×3 at 0.6667 0.3333 0.6877; neighbours 3 In at 3.21 Å, 4 Ca at 3.41–3.60 Å, 4 Hg at 3.47–3.56 Å
Ca ×3 at 0.3333 0.6667 0.8184; neighbours 3 Hg at 3.12 Å, 4 Ca at 3.41–3.60 Å, 4 In at 3.44–3.68 Å
In ×3 at 0.3333 0.6667 0.5999; neighbours 3 Hg at 2.93 Å, 7 Ca at 3.21–3.68 Å
Hg ×3 at 0.6667 0.3333 0.8940; neighbours 3 In at 2.93 Å, 7 Ca at 3.12–3.56 Å
Volume 118.5 Å³ per formula unit, formation energy -33 kcal/mol

Ca2HgIn
Space group Fm-3m (No. 225), 16 atoms in the conventional cell
Cell: a = 7.574 Å
Ca ×8 at 0.2500 0.2500 0.7500; neighbours 4 Hg at 3.28 Å, 4 In at 3.28 Å, 6 Ca at 3.79 Å
In ×4 at 0.0000 0.0000 0.0000; neighbours 8 Ca at 3.28 Å
Hg ×4 at 0.0000 0.0000 0.5000; neighbours 8 Ca at 3.28 Å
Volume 108.6 Å³ per formula unit, formation energy -50 kcal/mol

Li6Ca17Hg9
Space group Im-3m (No. 229), 128 atoms in the conventional cell
Cell: a = 15.518 Å
Li ×24 at 0.1532 0.1532 0.0000; neighbours 3 Hg at 2.75–3.07 Å, 5 Ca at 3.35–3.36 Å
Ca ×48 at 0.3228 0.1316 0.8684; neighbours 4 Hg at 3.15–3.27 Å, 2 Li at 3.35 Å, 9 Ca at 3.81–4.20 Å
Ca ×12 at 0.0000 0.5000 0.2500; neighbours 4 Hg at 3.28 Å, 10 Ca at 3.88 Å
Ca ×6 at 0.5000 0.5000 0.0000; neighbours 12 Ca at 3.88–3.99 Å
Ca ×2 at 0.5000 0.5000 0.5000; neighbours 12 Li at 3.36 Å, 6 Hg at 3.76 Å
Hg ×24 at 0.2931 0.2931 0.0000; neighbours 1 Li at 3.07 Å, 8 Ca at 3.21–3.28 Å
Hg ×12 at 0.0000 0.0000 0.7576; neighbours 4 Li at 2.75 Å, 5 Ca at 3.15–3.76 Å
Volume 934.3 Å³ per formula unit, formation energy -277 kcal/mol

LiCaHg2
Space group Fm-3m (No. 225), 16 atoms in the conventional cell
Cell: a = 7.114 Å
Li ×4 at 0.0000 0.0000 0.0000; neighbours 8 Hg at 3.08 Å, 6 Ca at 3.56 Å
Ca ×4 at 0.0000 0.5000 0.0000; neighbours 8 Hg at 3.08 Å, 6 Li at 3.56 Å
Hg ×8 at 0.7500 0.2500 0.2500; neighbours 4 Ca at 3.08 Å, 4 Li at 3.08 Å
Volume 90.0 Å³ per formula unit, formation energy -42 kcal/mol